Relaxed crystal structures (calculated, ±0.05 eV/atom)

### Hf5Ge4
Space group Pnma (No. 62), 36 atoms in the conventional cell
Cell: a = 6.990 Å, b = 13.415 Å, c = 7.067 Å
Hf ×8 at 0.5149 0.4053 0.8231; neighbours 7 Ge at 2.78–3.10 Å, 11 Hf at 3.26–4.17 Å
Hf ×8 at 0.3546 0.3761 0.3330; neighbours 6 Ge at 2.63–2.80 Å, 10 Hf at 3.08–3.91 Å
Hf ×4 at 0.6810 0.2500 0.5016; neighbours 6 Ge at 2.67–2.90 Å, 8 Hf at 3.08–3.37 Å
Ge ×8 at 0.1961 0.4594 0.0346; neighbours 8 Hf at 2.63–3.10 Å
Ge ×4 at 0.8200 0.2500 0.8535; neighbours 1 Ge at 2.61 Å, 8 Hf at 2.67–2.99 Å
Ge ×4 at 0.5538 0.2500 0.1117; neighbours 1 Ge at 2.61 Å, 8 Hf at 2.69–2.93 Å
Volume 165.7 Å³ per formula unit, formation energy -0.822 eV/atom

### Li3Co3SbO8
Space group C2/m (No. 12), 30 atoms in the conventional cell
Cell: a = 9.992 Å, b = 5.877 Å, c = 5.866 Å, β = 124.47 °
Li ×2 at 0.5000 0.5000 0.5000; neighbours 6 O at 2.08 Å
Li ×4 at 0.2500 0.7500 0.5000; neighbours 6 O at 2.18–2.21 Å
Co ×2 at 0.5000 0.0000 0.0000; neighbours 6 O at 2.04–2.08 Å
Co ×4 at 0.7500 0.7500 0.0000; neighbours 6 O at 1.95–1.97 Å
Sb ×2 at 0.0000 0.0000 0.0000; neighbours 6 O at 1.96–1.99 Å
O ×4 at 0.7472 0.0000 0.2153; neighbours 3 Co at 1.95–2.04 Å, 3 Li at 2.10–2.21 Å
O ×4 at 0.2415 0.0000 0.2157; neighbours 2 Co at 1.97 Å, 1 Sb at 1.99 Å, 2 Li at 2.19 Å
O ×8 at 0.4867 0.7352 0.2225; neighbours 2 Co at 1.95–2.08 Å, 1 Sb at 1.96 Å, 2 Li at 2.08–2.18 Å
Volume 142.0 Å³ per formula unit, formation energy -1.658 eV/atom

### Ba3P6N8O6
Space group P-3 (No. 147), 23 atoms in the conventional cell
Cell: a = 7.373 Å, c = 6.288 Å
Ba ×2 at 0.3333 0.6667 0.6150; neighbours 6 O at 2.77–2.92 Å, 5 N at 2.88–3.40 Å
Ba ×1 at 0.0000 0.0000 0.5000; neighbours 6 O at 2.72 Å, 6 N at 3.44 Å
P ×6 at 0.6000 0.7755 0.1035; neighbours 1 O at 1.52 Å, 3 N at 1.60–1.72 Å
N ×2 at 0.3333 0.6667 0.0736; neighbours 3 P at 1.72 Å, 2 Ba at 2.88–3.40 Å
N ×6 at 0.6714 0.6947 0.9001; neighbours 2 P at 1.60 Å, 2 Ba at 2.99–3.44 Å
O ×6 at 0.6327 0.7075 0.3221; neighbours 1 P at 1.52 Å, 3 Ba at 2.72–2.92 Å
Volume 296.0 Å³ per formula unit, formation energy -1.809 eV/atom
Same arrangement of atoms: Sr3P6N8O6